# Polymorphs of LiVO3 (computed, ±0.8 kcal/mol)

a) P-1, 50.0 Å³ per formula unit, relative energy 6.4 kcal/mol
   Li: 6 O at 1.99–2.30 Å
   V: 6 O at 1.72–2.12 Å
   O: 2 V at 1.72–2.12 Å, 2 Li at 2.02–2.30 Å
   O: 2 V at 1.73–2.09 Å, 2 Li at 1.99–2.07 Å
   O: 2 V at 1.72–2.07 Å, 2 Li at 2.08–2.11 Å
b) C2/c, 57.5 Å³ per formula unit, relative energy 0.0 kcal/mol
   Li: 6 O at 1.99–2.30 Å
   Li: 4 O at 2.00–2.10 Å
   V: 4 O at 1.63–1.82 Å
   O: 2 V at 1.80–1.82 Å, 1 Li at 2.10 Å
   O: 1 V at 1.66 Å, 3 Li at 2.00–2.30 Å
   O: 1 V at 1.63 Å, 1 Li at 1.99 Å
c) R-3, 47.8 Å³ per formula unit, relative energy 0.3 kcal/mol
   Li: 6 O at 2.03–2.18 Å
   V: 6 O at 1.72–2.10 Å
   O: 2 V at 1.72–2.10 Å, 2 Li at 2.03–2.18 Å
d) C2/c, 59.8 Å³ per formula unit, relative energy 1.0 kcal/mol
   Li: 6 O at 2.09–2.44 Å
   Li: 4 O at 1.94–2.03 Å
   O: 2 V at 1.77 Å
   O: 1 V at 1.66 Å, 3 Li at 1.94–2.44 Å
   O: 1 V at 1.65 Å, 2 Li at 2.03–2.13 Å
   V: 4 O at 1.65–1.79 Å